# Relaxed crystal structure (computed, from a machine-learned potential, ±0.03 eV/atom)

### Hg2W2O7
Space group P-1 (No. 2), 22 atoms in the conventional cell
Cell: a = 5.058 Å, b = 8.667 Å, c = 8.729 Å, α = 65.01 °, β = 74.55 °, γ = 82.66 °
Hg ×2 at 0.0015 0.1572 0.3011; neighbours 3 O at 2.19–2.52 Å, 1 Hg at 2.52 Å
Hg ×2 at 0.4232 0.9829 0.2393; neighbours 2 O at 2.11–2.53 Å, 1 Hg at 2.52 Å
W ×2 at 0.0017 0.6898 0.1669; neighbours 6 O at 1.74–2.20 Å
W ×2 at 0.4580 0.4546 0.3466; neighbours 6 O at 1.78–2.18 Å
O ×2 at 0.8040 0.2592 0.0450; neighbours 1 W at 1.74 Å, 1 Hg at 2.46 Å
O ×2 at 0.7235 0.5603 0.1463; neighbours 2 W at 1.85–1.99 Å
O ×2 at 0.1742 0.4331 0.2661; neighbours 2 W at 1.82–2.18 Å, 1 Hg at 2.52 Å
O ×2 at 0.5975 0.2435 0.4095; neighbours 1 W at 1.78 Å, 1 Hg at 2.19 Å
O ×2 at 0.2544 0.7033 0.2772; neighbours 2 W at 1.83–2.18 Å, 1 Hg at 2.53 Å
O ×2 at 0.8016 0.8790 0.1471; neighbours 1 W at 1.78 Å, 1 Hg at 2.11 Å
O ×2 at 0.7147 0.5681 0.4219; neighbours 3 W at 1.91–2.20 Å
Volume 167.1 Å³ per formula unit, formation energy -1.698 eV/atom